Relaxed crystal structure (calculated, ±0.05 eV per atom)

Mn3Ni2Si
Space group Fd-3m (No. 227), 96 atoms in the conventional cell, origin choice 2
Cell: a = 10.721 Å
Mn ×48 at 0.9354 0.1250 0.6250
Si ×16 at 0.0000 0.0000 0.0000
Ni ×32 at 0.0407 0.7093 0.5407
Volume 77.0 Å³ per formula unit, formation energy -2.00 eV per formula unit
Same arrangement of atoms: Ta3Ni2Si, Hf3Au2Al, Nb3Co2Si, Nb3Ni2Si